Crystal structure (calculated, from a machine-learned potential, ±0.7 kcal/mol per atom)

KNb2PO8
Space group R3 (No. 146), 108 atoms in the conventional cell
Cell: a = 13.329 Å, c = 10.337 Å
K ×9 at 0.7586 0.0146 0.5945; neighbours 9 O at 2.72–3.42 Å
Nb ×9 at 0.8580 0.8243 0.1885; neighbours 6 O at 1.81–2.11 Å
Nb ×9 at 0.8320 0.8548 0.8256; neighbours 6 O at 1.83–2.15 Å
P ×9 at 0.7689 0.7715 0.5011; neighbours 4 O at 1.52–1.54 Å
O ×9 at 0.5222 0.5225 0.4957; neighbours 2 Nb at 1.89–1.98 Å, 1 K at 3.38 Å
O ×9 at 0.6690 0.4870 0.3343; neighbours 2 Nb at 1.83–1.98 Å
O ×9 at 0.6541 0.7669 0.4724; neighbours 1 P at 1.53 Å, 1 Nb at 2.09 Å, 2 K at 3.14–3.27 Å
O ×9 at 0.8705 0.9864 0.1961; neighbours 2 Nb at 1.81–2.08 Å, 1 K at 3.42 Å
O ×9 at 0.7564 0.6534 0.5276; neighbours 1 P at 1.52 Å, 1 Nb at 2.11 Å, 1 K at 2.75 Å
O ×9 at 0.8499 0.8230 0.3836; neighbours 1 P at 1.54 Å, 1 Nb at 2.02 Å, 1 K at 3.32 Å
O ×9 at 0.8255 0.8503 0.6175; neighbours 1 P at 1.53 Å, 1 Nb at 2.15 Å, 2 K at 2.76–3.10 Å
O ×9 at 0.8831 0.0113 0.8012; neighbours 2 Nb at 1.86–2.00 Å, 1 K at 2.72 Å
Volume 176.7 Å³ per formula unit, formation energy -759 kcal/mol
Same arrangement of atoms: KTa2PO8